Crystal structures (calculated, ±5 kJ/mol per atom)

V2FeSi
Space group Ama2 (No. 40), 16 atoms in the conventional cell
Cell: a = 4.555 Å, b = 6.512 Å, c = 6.505 Å
V ×4 at 0.0000 0.5000 0.0023
V ×4 at 0.7500 0.6178 0.3764
Fe ×4 at 0.7500 0.8714 0.1235
Si ×4 at 0.2500 0.2558 0.7478
Volume 48.2 Å³ per formula unit, formation energy -155 kJ/mol

Mg2Ce
Space group P-3m1 (No. 164), 6 atoms in the conventional cell
Cell: a = 3.244 Å, c = 16.708 Å
Ce ×2 at 0.6667 0.3333 0.0960
Mg ×2 at 0.6667 0.3333 0.4233
Mg ×2 at 0.3333 0.6667 0.2690
Volume 76.1 Å³ per formula unit, formation energy -6 kJ/mol

Crystal structures (±0.9 kcal/mol per atom)

### CsUO3
Space group Pm-3m (No. 221), 5 atoms in the conventional cell
Cell: a = 4.365 Å
Cs ×1 at 0.5000 0.5000 0.5000; neighbours 12 O at 3.09 Å
U ×1 at 0.0000 0.0000 0.0000; neighbours 6 O at 2.18 Å
O ×3 at 0.0000 0.0000 0.5000; neighbours 2 U at 2.18 Å, 4 Cs at 3.09 Å
Volume 83.2 Å³ per formula unit, formation energy -359 kcal/mol

---

### Na4Ti6O13
Space group C2/m (No. 12), 46 atoms in the conventional cell
Cell: a = 14.308 Å, b = 3.915 Å, c = 8.992 Å, β = 90.57 °
Na ×4 at 0.8965 0.5000 0.8948; neighbours 8 O at 2.32–2.92 Å
Na ×4 at 0.9834 0.5000 0.6484; neighbours 5 O at 2.28–2.55 Å
Ti ×4 at 0.6077 0.5000 0.8666; neighbours 6 O at 1.96–2.12 Å, 2 Ti at 2.90 Å
Ti ×4 at 0.6683 0.5000 0.5334; neighbours 6 O at 1.79–2.18 Å
Ti ×4 at 0.7527 0.5000 0.2163; neighbours 6 O at 1.79–2.19 Å, 2 Ti at 2.90 Å
O ×4 at 0.7361 0.5000 0.7519; neighbours 4 Ti at 1.98–2.18 Å, 1 Na at 2.62 Å
O ×4 at 0.5651 0.5000 0.6487; neighbours 2 Ti at 1.81–2.05 Å, 2 Na at 2.28 Å
O ×4 at 0.8049 0.5000 0.4467; neighbours 4 Ti at 2.00–2.19 Å
O ×4 at 0.6307 0.5000 0.3424; neighbours 2 Ti at 1.79–2.09 Å, 4 Na at 2.55–2.92 Å
O ×4 at 0.8909 0.5000 0.1527; neighbours 3 Ti at 1.97–2.06 Å, 2 Na at 2.32–2.52 Å
O ×4 at 0.6850 0.5000 0.0482; neighbours 2 Ti at 1.79–1.96 Å, 2 Na at 2.34 Å
O ×2 at 0.0000 0.0000 0.0000; neighbours 2 Ti at 1.96 Å, 4 Na at 2.63 Å
Volume 251.9 Å³ per formula unit, formation energy -1520 kcal/mol

---

### LuReO3
Space group R3 (No. 146), 15 atoms in the conventional cell
Cell: a = 5.167 Å, c = 7.927 Å
Lu ×3 at 0.3333 0.6667 0.5721; neighbours 6 O at 2.25–2.27 Å
Re ×3 at 0.3333 0.6667 0.1828; neighbours 6 O at 2.07 Å
O ×9 at 0.4019 0.0150 0.0261; neighbours 2 Re at 2.07 Å, 2 Lu at 2.25–2.27 Å
Volume 61.1 Å³ per formula unit, formation energy -240 kcal/mol